# KMg14Mo polymorphs (computed, ±2 kcal/mol)

1) P4/mmm, 364.5 Å³ per formula unit, energy above the lowest 0.0 kcal/mol
   K: 14 Mg at 3.26–4.27 Å
   Mg: 12 Mg at 3.26–3.30 Å, 2 K at 4.27 Å
   Mg: 12 Mg at 3.02–3.26 Å
   Mg: 8 Mg at 3.14 Å, 2 Mo at 3.26 Å, 2 K at 3.26 Å
   Mg: 12 Mg at 3.16–3.26 Å
   Mg: 8 Mg at 2.99–3.30 Å, 1 Mo at 2.99 Å, 1 K at 3.28 Å
   Mo: 12 Mg at 2.99–3.26 Å

2) P-6m2, 370.5 Å³ per formula unit, energy above the lowest 11.9 kcal/mol
   K: 12 Mg at 3.22–3.37 Å
   Mg: 10 Mg at 3.11–3.38 Å, 2 K at 3.22 Å
   Mg: 10 Mg at 3.00–3.30 Å, 2 Mo at 3.22 Å
   Mg: 1 Mo at 2.96 Å, 10 Mg at 3.00–3.38 Å, 1 K at 3.37 Å
   Mg: 12 Mg at 3.12–3.25 Å
   Mo: 12 Mg at 2.96–3.22 Å

* * *

# KMg14Sn polymorphs (±10 kJ/mol)

A) Amm2, 385.6 Å³ per formula unit, relative energy 0.0 kJ/mol
   K: 10 Mg at 3.25–3.38 Å, 2 Sn at 3.28 Å
   Mg: 8 to 12 Mg at 3.12–3.42 Å, 0 to 2 Sn at 3.14–3.36 Å, 0 to 2 K at 3.25–3.38 Å
   Sn: 10 Mg at 3.14–3.36 Å, 2 K at 3.28 Å

B) P-6m2, 388.1 Å³ per formula unit, relative energy 26.9 kJ/mol
   K: 12 Mg at 3.26–3.38 Å
   Mg: 10 to 12 Mg at 3.13–3.35 Å, 0 to 2 Sn at 3.15–3.26 Å, 0 to 2 K at 3.26–3.38 Å
   Sn: 12 Mg at 3.15–3.26 Å

* * *

# KMg14Ti polymorphs (±2 kcal/mol)

A) P-6m2, 380.7 Å³ per formula unit, relative energy 0.0 kcal/mol; a = 6.520 Å, c = 10.342 Å
   K: 12 Mg at 3.26–3.34 Å
   Mg: 10 to 12 Mg at 3.06–3.36 Å, 0 to 2 Ti at 3.06–3.26 Å, 0 to 2 K at 3.26–3.34 Å
   Ti: 12 Mg at 3.06–3.26 Å
B) Amm2, 381.6 Å³ per formula unit, relative energy 10.3 kcal/mol; a = 10.344 Å, b = 6.607 Å, c = 11.168 Å
   K: 10 Mg at 3.23–3.30 Å, 2 Ti at 3.31 Å
   Mg: 8 to 12 Mg at 3.10–3.44 Å, 0 to 2 Ti at 3.09–3.40 Å, 0 to 2 K at 3.23–3.30 Å
   Ti: 10 Mg at 3.09–3.40 Å, 2 K at 3.31 Å

* * *

# KMg2H31As2O23 polymorphs (±7 meV/atom)

A) P1, 569.9 Å³ per formula unit, relative energy 363 meV/atom; a = 8.319 Å, b = 8.958 Å, c = 15.349 Å, α = 85.8 °, β = 88.6 °, γ = 88.1 °
   K: 7 to 9 O at 2.63–3.45 Å, 0 to 2 H at 2.76–2.82 Å
   Mg: 5 to 7 O at 1.99–2.54 Å
   As: 0 to 1 H at 1.50–1.71 Å, 2 to 4 O at 1.65–1.89 Å
   H: 0 to 1 As at 1.50–1.71 Å, 0 to 1 O at 0.96–1.02 Å, 0 to 1 H at 0.74 Å, 0 to 1 K at 2.76–2.82 Å
   O: 0 to 2 H at 0.96–1.02 Å, 0 to 2 Mg at 1.99–2.54 Å, 0 to 1 O at 1.46–1.49 Å, 0 to 1 As at 1.65–1.89 Å, 0 to 1 K at 2.63–3.45 Å

B) P1, 509.6 Å³ per formula unit, relative energy 0 meV/atom; a = 6.387 Å, b = 6.578 Å, c = 12.184 Å, α = 87.8 °, β = 85.5 °, γ = 88.0 °
   K: 8 O at 2.79–3.50 Å
   Mg: 6 O at 2.02–2.13 Å
   As: 4 O at 1.66–1.75 Å
   H: 1 O at 0.96–1.02 Å
   O: 0 to 2 H at 0.96–1.02 Å, 0 to 1 K at 2.79–3.50 Å, 0 to 1 Mg at 2.02–2.13 Å, 0 to 1 As at 1.66–1.75 Å

* * *

# KMg30BO31 polymorphs (±40 kJ/mol)

A) Pmm2, 602.4 Å³ per formula unit, relative energy 0.0 kJ/mol; a = 8.289 Å, b = 8.607 Å, c = 8.443 Å
   K: 5 O at 2.33–2.79 Å
   Mg: 5 to 6 O at 1.94–2.34 Å
   B: 3 O at 1.44–1.45 Å
   O: 4 to 6 Mg at 1.94–2.34 Å, 0 to 1 K at 2.33–2.79 Å, 0 to 1 B at 1.44–1.45 Å

B) Pmm2, 606.1 Å³ per formula unit, relative energy 192.8 kJ/mol; a = 8.402 Å, b = 8.513 Å, c = 8.474 Å
   K: 6 O at 2.28–2.37 Å
   Mg: 3 to 6 O at 1.89–2.29 Å
   B: 3 O at 1.46 Å
   O: 4 to 6 Mg at 1.89–2.29 Å, 0 to 1 K at 2.28–2.37 Å, 0 to 1 B at 1.46 Å

C) Pmm2, 601.1 Å³ per formula unit, relative energy 16.9 kJ/mol; a = 8.233 Å, b = 8.588 Å, c = 8.502 Å
   K: 6 O at 2.30–2.78 Å
   Mg: 5 to 6 O at 1.93–2.45 Å
   B: 2 O at 1.44 Å
   O: 4 to 6 Mg at 1.93–2.45 Å, 0 to 1 K at 2.30–2.78 Å, 0 to 1 B at 1.44 Å

* * *

# KMg30TiO32 polymorphs

1) P4/mmm, 604.4 Å³ per formula unit, energy above the lowest 0.0 kJ/mol
   K: 6 O at 2.31 Å
   Mg: 6 O at 1.92–2.18 Å
   Ti: 6 O at 1.90–2.13 Å
   O: 4 to 6 Mg at 1.92–2.18 Å, 0 to 1 Ti at 1.90–2.13 Å, 0 to 1 K at 2.31 Å
2) Pmmm, 604.3 Å³ per formula unit, energy above the lowest 36.7 kJ/mol
   K: 6 O at 2.31 Å
   Mg: 6 O at 1.91–2.22 Å
   Ti: 6 O at 2.00–2.11 Å
   O: 0 to 1 Ti at 2.00–2.11 Å, 5 to 6 Mg at 1.91–2.22 Å, 0 to 1 K at 2.31 Å